Crystal structure (calculated, machine-learned potential, ±0.7 kcal/mol per atom)

MgV5O12
Space group C2 (No. 5), 36 atoms in the conventional cell
Cell: a = 10.425 Å, b = 8.345 Å, c = 5.814 Å, β = 112.17 °
Mg ×2 at 0.0000 0.7270 0.0000; neighbours 6 O at 2.00–2.46 Å
V ×4 at 0.7876 0.4005 0.0120; neighbours 4 O at 1.59–1.84 Å
V ×4 at 0.7906 0.5924 0.5225; neighbours 4 O at 1.65–1.82 Å
V ×2 at 0.0000 0.9302 0.5000; neighbours 6 O at 2.02–2.11 Å
O ×4 at 0.1097 0.8780 0.8792; neighbours 2 V at 1.73–2.11 Å, 1 Mg at 2.00 Å
O ×4 at 0.8513 0.2252 0.0270; neighbours 1 V at 1.59 Å
O ×4 at 0.6217 0.6030 0.4482; neighbours 2 V at 1.65–2.02 Å
O ×4 at 0.8646 0.5330 0.8465; neighbours 2 V at 1.82–1.84 Å, 1 Mg at 2.11 Å
O ×4 at 0.8434 0.4736 0.3220; neighbours 2 V at 1.77 Å
O ×4 at 0.8662 0.7746 0.5554; neighbours 2 V at 1.69–2.02 Å, 1 Mg at 2.46 Å
Volume 234.2 Å³ per formula unit, formation energy -991 kcal/mol